Relaxed crystal structures (calculated, ±0.04 eV/atom)

LiTi2S4
Space group Fd-3m (No. 227), 56 atoms in the conventional cell, origin choice 2
Cell: a = 10.071 Å
Li ×8 at 0.6250 0.6250 0.6250
Ti ×16 at 0.5000 0.7500 0.2500
S ×32 at 0.2426 0.0074 0.0074
Volume 127.7 Å³ per formula unit, formation energy -1.514 eV/atom

LiTiS2
Space group P-3m1 (No. 164), 4 atoms in the conventional cell
Cell: a = 3.431 Å, c = 6.140 Å
Li ×1 at 0.0000 0.0000 0.5000
Ti ×1 at 0.0000 0.0000 0.0000
S ×2 at 0.6667 0.3333 0.7616
Volume 62.6 Å³ per formula unit, formation energy -1.614 eV/atom

Li4Ti5S12
Space group P-1 (No. 2), 42 atoms in the conventional cell
Cell: a = 6.375 Å, b = 11.470 Å, c = 11.887 Å, α = 72.96 °, β = 77.09 °, γ = 78.48 °
Li ×2 at 0.1526 0.4046 0.4024
Li ×2 at 0.3567 0.5791 0.1091
Li ×2 at 0.2729 0.9178 0.0185
Li ×2 at 0.3118 0.7637 0.5586
Ti ×2 at 0.2730 0.0905 0.2777
Ti ×2 at 0.1803 0.0921 0.6760
Ti ×2 at 0.1980 0.2731 0.9200
Ti ×2 at 0.1209 0.5956 0.8620
Ti ×2 at 0.4175 0.4282 0.6458
S ×2 at 0.0515 0.2631 0.3043
S ×2 at 0.2491 0.4194 0.0185
S ×2 at 0.3432 0.0990 0.0842
S ×2 at 0.1004 0.1005 0.8666
S ×2 at 0.0443 0.4285 0.7717
S ×2 at 0.1288 0.9138 0.3879
S ×2 at 0.3199 0.2618 0.5691
S ×2 at 0.2493 0.5725 0.4827
S ×2 at 0.5844 0.0846 0.3441
S ×2 at 0.1742 0.7352 0.9455
S ×2 at 0.5371 0.4167 0.2698
S ×2 at 0.4591 0.7339 0.1926
Volume 400.8 Å³ per formula unit, formation energy -1.376 eV/atom

LiTi2S4
Space group C2/m (No. 12), 14 atoms in the conventional cell
Cell: a = 13.485 Å, b = 3.402 Å, c = 5.889 Å, β = 115.26 °
Li ×2 at 0.5000 0.0000 0.5000
Ti ×4 at 0.2464 0.0000 0.2396
S ×4 at 0.3703 0.0000 0.0358
S ×4 at 0.3662 0.5000 0.5287
Volume 122.2 Å³ per formula unit, formation energy -1.552 eV/atom

Li2US3
Space group C2/m (No. 12), 24 atoms in the conventional cell
Cell: a = 6.693 Å, b = 11.579 Å, c = 6.470 Å, β = 110.21 °
Li ×2 at 0.5000 0.5000 0.5000
Li ×2 at 0.5000 0.0000 0.0000
Li ×4 at 0.5000 0.3355 0.0000
U ×4 at 0.5000 0.1667 0.5000
S ×4 at 0.7455 0.0000 0.7540
S ×8 at 0.7473 0.1690 0.2499
Volume 117.6 Å³ per formula unit, formation energy -1.699 eV/atom

Li3VS4
Space group Fdd2 (No. 43), 256 atoms in the conventional cell
Cell: a = 24.804 Å, b = 25.695 Å, c = 7.334 Å
Li ×8 at 0.0000 0.5000 0.5083
Li ×8 at 0.0000 0.5000 0.9855
Li ×16 at 0.9943 0.7472 0.5167
Li ×16 at 0.5296 0.8739 0.7069
Li ×16 at 0.5931 0.6479 0.3815
Li ×16 at 0.6354 0.8375 0.2427
Li ×16 at 0.6233 0.9703 0.2059
V ×16 at 0.5064 0.6155 0.7939
V ×16 at 0.6222 0.5053 0.3004
S ×16 at 0.9972 0.8445 0.5420
S ×16 at 0.5441 0.6639 0.9977
S ×16 at 0.5525 0.5456 0.7584
S ×16 at 0.5529 0.5551 0.2608
S ×16 at 0.5728 0.9038 0.4018
S ×16 at 0.5734 0.7846 0.7537
S ×16 at 0.5840 0.7508 0.2983
S ×16 at 0.5955 0.9306 0.8921
Volume 146.1 Å³ per formula unit, formation energy -1.164 eV/atom

Li3VS4
Space group P-42_1c (No. 114), 64 atoms in the conventional cell
Cell: a = 12.682 Å, c = 7.250 Å
Li ×4 at 0.0000 0.0000 0.7192
Li ×4 at 0.5000 0.0000 0.6051
Li ×8 at 0.2502 0.0589 0.8967
Li ×8 at 0.7152 0.1875 0.6013
V ×8 at 0.7389 0.0078 0.3150
S ×8 at 0.1817 0.9856 0.5711
S ×8 at 0.8404 0.0750 0.1065
S ×8 at 0.5973 0.1029 0.3453
S ×8 at 0.3008 0.1478 0.2202
Volume 145.8 Å³ per formula unit, formation energy -1.165 eV/atom

Li3VS4
Space group P2_1/c (No. 14), 32 atoms in the conventional cell
Cell: a = 7.127 Å, b = 6.914 Å, c = 12.202 Å, β = 92.29 °
Li ×4 at 0.5263 0.8702 0.8850
Li ×4 at 0.6270 0.3977 0.8835
Li ×4 at 0.0316 0.1642 0.8846
V ×4 at 0.7852 0.0745 0.6282
S ×4 at 0.5714 0.1191 0.7485
S ×4 at 0.7860 0.3352 0.5266
S ×4 at 0.6986 0.8336 0.5287
S ×4 at 0.9485 0.5101 0.7993
Volume 150.2 Å³ per formula unit, formation energy -1.171 eV/atom